Relaxed crystal structure (calculated, machine-learned potential, ±0.7 kcal/mol per atom)

NaCdP3O9
Space group P2_12_12_1 (No. 19), 224 atoms in the conventional cell
Cell: a = 14.514 Å, b = 14.580 Å, c = 14.796 Å
O ×4; neighbours 1 P at 1.48 Å, 1 Cd at 2.23 Å, 1 Na at 2.37 Å
O ×4; neighbours 2 P at 1.58 Å
O ×4; neighbours 2 P at 1.59 Å
O ×4; neighbours 1 P at 1.48 Å, 1 Cd at 2.27 Å, 1 Na at 2.42 Å
O ×4; neighbours 2 P at 1.59 Å
O ×4; neighbours 1 P at 1.48 Å, 1 Cd at 2.29 Å, 1 Na at 2.42 Å
O ×4; neighbours 1 P at 1.48 Å, 1 Cd at 2.21 Å, 1 Na at 2.65 Å
O ×4; neighbours 2 P at 1.58 Å
O ×4; neighbours 1 P at 1.48 Å, 1 Cd at 2.27 Å, 1 Na at 2.54 Å
O ×4; neighbours 1 P at 1.49 Å, 1 Cd at 2.23 Å, 1 Na at 2.39 Å
O ×4; neighbours 1 P at 1.49 Å, 1 Cd at 2.20 Å, 1 Na at 2.29 Å
O ×4; neighbours 1 P at 1.48 Å, 1 Cd at 2.25 Å
O ×4; neighbours 2 P at 1.59 Å
O ×4; neighbours 2 P at 1.59 Å
O ×4; neighbours 1 P at 1.48 Å, 1 Cd at 2.26 Å, 1 Na at 2.41 Å
O ×4; neighbours 1 P at 1.49 Å, 1 Cd at 2.27 Å, 1 Na at 2.44 Å
O ×4; neighbours 2 P at 1.59 Å
O ×4; neighbours 1 P at 1.49 Å, 1 Cd at 2.30 Å, 1 Na at 2.33 Å
O ×4; neighbours 1 P at 1.48 Å, 1 Cd at 2.20 Å, 1 Na at 2.61 Å
O ×4; neighbours 1 P at 1.48 Å, 1 Cd at 2.23 Å, 1 Na at 2.92 Å
O ×4; neighbours 1 P at 1.48 Å, 1 Cd at 2.25 Å, 1 Na at 2.34 Å
O ×4; neighbours 2 P at 1.59 Å
O ×4; neighbours 1 P at 1.49 Å, 1 Cd at 2.26 Å, 1 Na at 2.45 Å
O ×4; neighbours 1 P at 1.48 Å, 1 Cd at 2.27 Å, 1 Na at 2.48 Å
O ×4; neighbours 2 P at 1.60 Å
O ×4; neighbours 1 P at 1.48 Å, 1 Cd at 2.21 Å, 1 Na at 2.40 Å
O ×4; neighbours 1 P at 1.48 Å, 1 Cd at 2.28 Å, 1 Na at 2.50 Å
O ×4; neighbours 2 P at 1.57 Å
O ×4; neighbours 2 P at 1.60 Å
O ×4; neighbours 1 P at 1.48 Å, 1 Cd at 2.27 Å, 1 Na at 2.42 Å
O ×4; neighbours 1 P at 1.48 Å, 1 Cd at 2.26 Å, 1 Na at 2.38 Å
O ×4; neighbours 1 P at 1.49 Å, 1 Cd at 2.30 Å, 1 Na at 2.42 Å
O ×4; neighbours 1 P at 1.49 Å, 1 Cd at 2.24 Å, 1 Na at 2.49 Å
O ×4; neighbours 2 P at 1.59 Å
O ×4; neighbours 1 P at 1.48 Å, 1 Cd at 2.28 Å, 1 Na at 2.70 Å
O ×4; neighbours 1 P at 1.49 Å, 1 Cd at 2.22 Å, 1 Na at 2.32 Å
Na ×4; neighbours 6 O at 2.39–2.92 Å
Na ×4; neighbours 6 O at 2.34–2.54 Å
Na ×4; neighbours 6 O at 2.29–2.70 Å
Na ×4; neighbours 5 O at 2.32–2.65 Å
P ×4; neighbours 4 O at 1.48–1.59 Å
P ×4; neighbours 4 O at 1.48–1.60 Å
P ×4; neighbours 4 O at 1.48–1.59 Å
P ×4; neighbours 4 O at 1.48–1.59 Å
P ×4; neighbours 4 O at 1.48–1.59 Å
P ×4; neighbours 4 O at 1.48–1.59 Å
P ×4; neighbours 4 O at 1.48–1.60 Å
P ×4; neighbours 4 O at 1.48–1.60 Å
P ×4; neighbours 4 O at 1.48–1.60 Å
P ×4; neighbours 4 O at 1.48–1.60 Å
P ×4; neighbours 4 O at 1.49–1.60 Å
P ×4; neighbours 4 O at 1.48–1.59 Å
Cd ×4; neighbours 6 O at 2.20–2.29 Å
Cd ×4; neighbours 6 O at 2.20–2.28 Å
Cd ×4; neighbours 6 O at 2.22–2.28 Å
Cd ×4; neighbours 6 O at 2.21–2.30 Å
Volume 195.7 Å³ per formula unit, formation energy -769 kcal/mol

* * *

Relaxed crystal structure (±3 kJ/mol per atom)

NaCd4P3O12
Space group Pnma (No. 62), 80 atoms in the conventional cell
Cell: a = 6.610 Å, b = 15.005 Å, c = 10.067 Å
Na ×4 at 0.0462 0.2500 0.2166
Cd ×8 at 0.3557 0.0955 0.0614
Cd ×8 at 0.1650 0.8918 0.1607
P ×8 at 0.6522 0.9327 0.6328
P ×4 at 0.5070 0.2500 0.9133
O ×4 at 0.7387 0.2500 0.8948
O ×4 at 0.4434 0.2500 0.0599
O ×8 at 0.5779 0.6633 0.1464
O ×8 at 0.4006 0.9836 0.2846
O ×8 at 0.1751 0.0465 0.4690
O ×8 at 0.2821 0.1398 0.2707
O ×8 at 0.5218 0.4002 0.4563
Volume 249.6 Å³ per formula unit, formation energy -4272 kJ/mol